Crystal structures (computed, from a machine-learned potential, ±5 kJ/mol per atom)

### Sr2SnH8O8
Space group P2_1/c (No. 14), 38 atoms in the conventional cell
Cell: a = 5.971 Å, b = 11.006 Å, c = 6.067 Å, β = 112.94 °
Sr ×4 at 0.7740 0.6294 0.6051
Sn ×2 at 0.5000 0.0000 0.5000
H ×4 at 0.3547 0.8005 0.2631
H ×4 at 0.2612 0.8766 0.6757
H ×4 at 0.9223 0.9135 0.6682
H ×4 at 0.1355 0.7412 0.4318
O ×4 at 0.5148 0.8280 0.3706
O ×4 at 0.3841 0.9399 0.7563
O ×4 at 0.8517 0.9733 0.7394
O ×4 at 0.0544 0.7737 0.5286
Volume 183.6 Å³ per formula unit, formation energy -3274 kJ/mol

### Sr2SnH8O8
Space group P2_1/c (No. 14), 38 atoms in the conventional cell
Cell: a = 6.732 Å, b = 10.651 Å, c = 5.854 Å, β = 115.19 °
Sr ×4 at 0.2115 0.8790 0.8565
Sn ×2 at 0.5000 0.5000 0.0000
H ×4 at 0.1719 0.3966 0.0268
H ×4 at 0.2778 0.1308 0.1173
H ×4 at 0.9257 0.7108 0.6459
H ×4 at 0.4492 0.2802 0.1333
O ×4 at 0.4162 0.8235 0.3386
O ×4 at 0.3959 0.0701 0.1416
O ×4 at 0.1944 0.4828 0.9827
O ×4 at 0.0621 0.2368 0.0059
Volume 189.9 Å³ per formula unit, formation energy -3206 kJ/mol

### SrH16O10
Space group P-1 (No. 2), 27 atoms in the conventional cell
Cell: a = 6.178 Å, b = 6.183 Å, c = 6.326 Å, α = 62.13 °, β = 88.91 °, γ = 89.39 °
Sr ×1 at 0.0000 0.0000 0.5000
H ×2 at 0.6092 0.8339 0.2916
H ×2 at 0.5551 0.1060 0.2197
H ×2 at 0.3792 0.3929 0.2769
H ×2 at 0.2538 0.3900 0.0636
H ×2 at 0.1813 0.9078 0.0499
H ×2 at 0.2689 0.7179 0.2906
H ×2 at 0.7183 0.4919 0.2974
H ×2 at 0.9602 0.5729 0.2323
O ×2 at 0.4967 0.5697 0.3676
O ×2 at 0.6774 0.9968 0.2407
O ×2 at 0.3129 0.2830 0.2205
O ×2 at 0.1359 0.8158 0.2174
O ×2 at 0.8583 0.4485 0.2426
Volume 213.6 Å³ per formula unit, formation energy -3230 kJ/mol